# Crystal structure (calculated, from a machine-learned potential, ±0.03 eV per atom)

K2WC2O9
Space group P2_1/c (No. 14), 56 atoms in the conventional cell
Cell: a = 6.866 Å, b = 8.794 Å, c = 14.634 Å, β = 112.93 °
K ×4; neighbours 11 O at 2.72–3.53 Å
K ×4; neighbours 9 O at 2.69–3.12 Å
W ×4; neighbours 7 O at 1.71–2.24 Å
C ×4; neighbours 2 O at 1.22–1.28 Å, 1 C at 1.55 Å
C ×4; neighbours 2 O at 1.22–1.30 Å, 1 C at 1.55 Å
O ×4; neighbours 1 C at 1.30 Å, 1 W at 2.03 Å, 1 K at 3.19 Å
O ×4; neighbours 1 C at 1.28 Å, 1 W at 2.24 Å, 2 K at 2.78–3.05 Å
O ×4; neighbours 1 W at 1.71 Å, 2 K at 2.73–3.35 Å
O ×4; neighbours 1 O at 1.49 Å, 1 W at 1.93 Å, 3 K at 2.72–3.12 Å
O ×4; neighbours 1 O at 1.49 Å, 1 W at 1.97 Å, 3 K at 2.80–3.07 Å
O ×4; neighbours 1 C at 1.22 Å, 2 K at 2.72 Å
O ×4; neighbours 1 O at 1.49 Å, 1 W at 1.96 Å, 3 K at 2.71–3.53 Å
O ×4; neighbours 1 O at 1.49 Å, 1 W at 1.93 Å, 2 K at 2.75–2.79 Å
O ×4; neighbours 1 C at 1.22 Å, 2 K at 2.69–2.81 Å
Volume 203.5 Å³ per formula unit, formation energy -21.76 eV per formula unit